Crystal structures (calculated, ±0.05 eV per atom)

### LiEuPSe4
Space group Ama2 (No. 40), 28 atoms in the conventional cell
Cell: a = 9.780 Å, b = 9.851 Å, c = 7.367 Å
Li ×4 at 0.0000 0.0000 0.3603
Eu ×4 at 0.0000 0.0000 0.8849
P ×4 at 0.7500 0.2092 0.3733
Se ×8 at 0.9389 0.2087 0.5382
Se ×4 at 0.7500 0.8882 0.6960
Se ×4 at 0.7500 0.0227 0.2031
Volume 177.4 Å³ per formula unit, formation energy -7.45 eV per formula unit

### TbZn12
Space group I4/mmm (No. 139), 26 atoms in the conventional cell
Cell: a = 8.831 Å, c = 5.175 Å
Tb ×2 at 0.5000 0.5000 0.5000
Zn ×8 at 0.2500 0.2500 0.7500
Zn ×8 at 0.8539 0.5000 0.5000
Zn ×8 at 0.2832 0.5000 0.0000
Volume 201.8 Å³ per formula unit, formation energy -2.47 eV per formula unit
Same arrangement of atoms: Be12Pd, Be12Mn, Be12V, Mg12Ce

### BaTb4DyO12
Space group Pm (No. 6), 18 atoms in the conventional cell
Cell: a = 5.878 Å, b = 8.301 Å, c = 5.886 Å, β = 93.18 °
Ba ×1 at 0.5416 0.0000 0.5430
Tb ×2 at 0.4753 0.2549 0.0215
Tb ×2 at 0.0211 0.7451 0.4746
Dy ×1 at 0.9515 0.5000 0.9494
O ×2 at 0.6981 0.2494 0.3109
O ×2 at 0.3097 0.2508 0.6994
O ×2 at 0.8014 0.2438 0.8011
O ×2 at 0.1656 0.3200 0.1655
O ×1 at 0.4730 0.0000 0.0346
O ×1 at 0.5852 0.5000 0.9824
O ×1 at 0.0366 0.0000 0.4728
O ×1 at 0.9807 0.5000 0.5830
Volume 286.8 Å³ per formula unit, formation energy -49.82 eV per formula unit

---

Crystal structures (±1.2 kcal/mol per atom)

### LiSr2ReN4
Space group P2_1/m (No. 11), 16 atoms in the conventional cell
Cell: a = 6.132 Å, b = 5.819 Å, c = 6.871 Å, β = 106.50 °
Sr ×2 at 0.7616 0.2500 0.9436; neighbours 8 N at 2.61–3.04 Å
Sr ×2 at 0.2793 0.7500 0.5677; neighbours 8 N at 2.67–3.00 Å
Li ×2 at 0.8049 0.7500 0.6904; neighbours 4 N at 1.98–2.29 Å
Re ×2 at 0.2169 0.2500 0.7983; neighbours 4 N at 1.81–1.84 Å
N ×4 at 0.9720 0.5043 0.2523; neighbours 1 Re at 1.81 Å, 1 Li at 1.98 Å, 4 Sr at 2.61–2.82 Å
N ×2 at 0.5984 0.7500 0.3719; neighbours 1 Re at 1.84 Å, 1 Li at 2.19 Å, 4 Sr at 2.62–3.00 Å
N ×2 at 0.6177 0.7500 0.9356; neighbours 1 Re at 1.82 Å, 1 Li at 2.29 Å, 4 Sr at 2.68–3.04 Å
Volume 117.5 Å³ per formula unit, formation energy -155 kcal/mol

---

### MnH2AsO5
Space group C2/c (No. 15), 36 atoms in the conventional cell
Cell: a = 6.953 Å, b = 7.863 Å, c = 7.427 Å, β = 112.35 °
Mn ×4 at 0.7500 0.2500 0.0000; neighbours 6 O at 1.90–2.29 Å
As ×4 at 0.5000 0.9284 0.7500; neighbours 4 O at 1.67 Å
H ×8 at 0.9184 0.0339 0.3008; neighbours 1 O at 0.99 Å
O ×4 at 0.5000 0.3913 0.7500; neighbours 2 H at 0.99 Å, 2 Mn at 2.29 Å
O ×8 at 0.5270 0.1928 0.0761; neighbours 1 As at 1.67 Å, 1 Mn at 1.90 Å
O ×8 at 0.7162 0.9517 0.3476; neighbours 1 As at 1.69 Å, 1 Mn at 1.91 Å
Volume 93.9 Å³ per formula unit, formation energy -321 kcal/mol